## Crystal structure (calculated, ±0.05 eV per atom)

### DyHSe
Space group P-6m2 (No. 187), 3 atoms in the conventional cell
Cell: a = 3.801 Å, c = 3.891 Å
Dy ×1; neighbours 3 H at 2.19 Å, 6 Se at 2.93 Å
H ×1; neighbours 3 Dy at 2.19 Å
Se ×1; neighbours 6 Dy at 2.93 Å
Volume 48.7 Å³ per formula unit, formation energy -4.93 eV per formula unit
Same arrangement of atoms: LuHSe

## Crystal structures (±0.05 eV/atom)

Dy2HfS5
Space group Pnma (No. 62), 32 atoms in the conventional cell
Cell: a = 11.405 Å, b = 7.709 Å, c = 7.195 Å
Dy ×8 at 0.6782 0.0022 0.5257; neighbours 8 S at 2.79–2.95 Å
Hf ×4 at 0.5062 0.7500 0.0752; neighbours 7 S at 2.50–2.69 Å
S ×8 at 0.4076 0.5371 0.8366; neighbours 2 Hf at 2.50–2.63 Å, 2 Dy at 2.80–2.81 Å
S ×4 at 0.6821 0.7500 0.8341; neighbours 1 Hf at 2.65 Å, 4 Dy at 2.84–2.95 Å
S ×4 at 0.5035 0.7500 0.4484; neighbours 1 Hf at 2.69 Å, 4 Dy at 2.82–2.84 Å
S ×4 at 0.2913 0.7500 0.1876; neighbours 1 Hf at 2.58 Å, 4 Dy at 2.79–2.83 Å
Volume 158.2 Å³ per formula unit, formation energy -2.192 eV/atom

DyHg2
Space group P6/mmm (No. 191), 3 atoms in the conventional cell
Cell: a = 4.816 Å, c = 3.410 Å
Dy ×1 at 0.0000 0.0000 0.0000; neighbours 12 Hg at 3.26 Å, 2 Dy at 3.41 Å
Hg ×2 at 0.3333 0.6667 0.5000; neighbours 3 Hg at 2.78 Å, 6 Dy at 3.26 Å
Volume 68.5 Å³ per formula unit, formation energy -0.609 eV/atom
Same arrangement of atoms: EuHg2